# Relaxed crystal structures (calculated, ±1.2 kcal/mol per atom)

### La2Pd2Cd
Space group P4/mbm (No. 127), 10 atoms in the conventional cell
Cell: a = 7.826 Å, c = 3.955 Å
La ×4 at 0.1747 0.6747 0.5000; neighbours 6 Pd at 2.95–3.11 Å, 4 Cd at 3.50 Å, 7 La at 3.87–4.09 Å
Cd ×2 at 0.5000 0.5000 0.0000; neighbours 4 Pd at 3.08 Å, 8 La at 3.50 Å
Pd ×4 at 0.6277 0.1277 0.0000; neighbours 1 Pd at 2.83 Å, 6 La at 2.95–3.11 Å, 2 Cd at 3.08 Å
Volume 121.1 Å³ per formula unit, formation energy -86 kcal/mol
Same arrangement of atoms: MgY2Ni2, Nd2Pd2Pb, Ho2Pd2Cd, Ce2Ni2In

### ZnV3O7
Space group Pmmn (No. 59), 22 atoms in the conventional cell, origin choice 2
Cell: a = 5.242 Å, b = 10.048 Å, c = 4.988 Å
V ×4 at 0.2500 0.9734 0.1360; neighbours 5 O at 1.62–1.97 Å
V ×2 at 0.2500 0.2500 0.9387; neighbours 5 O at 1.60–1.96 Å
Zn ×2 at 0.7500 0.2500 0.3030; neighbours 6 O at 2.04–2.18 Å
O ×8 at 0.5049 0.8807 0.9223; neighbours 3 V at 1.95–1.97 Å, 1 Zn at 2.18 Å
O ×2 at 0.2500 0.2500 0.6174; neighbours 1 V at 1.60 Å
O ×4 at 0.2500 0.5964 0.4297; neighbours 1 V at 1.62 Å, 1 Zn at 2.04 Å
Volume 131.3 Å³ per formula unit, formation energy -597 kcal/mol

### Li3MnP2O8
Space group P-1 (No. 2), 28 atoms in the conventional cell
Cell: a = 4.694 Å, b = 5.767 Å, c = 9.981 Å, α = 88.50 °, β = 87.99 °, γ = 89.31 °
Li ×2 at 0.9031 0.7419 0.0666; neighbours 4 O at 1.93–2.16 Å
Li ×2 at 0.4931 0.7448 0.2279; neighbours 6 O at 2.00–2.27 Å
Li ×1 at 0.5000 0.0000 0.5000; neighbours 6 O at 2.02–2.11 Å
Li ×1 at 0.5000 0.5000 0.5000; neighbours 6 O at 2.05–2.10 Å
Mn ×2 at 0.0266 0.2431 0.2757; neighbours 6 O at 1.90–2.24 Å
P ×2 at 0.6058 0.2382 0.0978; neighbours 4 O at 1.50–1.58 Å
P ×2 at 0.0724 0.7536 0.4134; neighbours 4 O at 1.50–1.57 Å
O ×2 at 0.3134 0.7373 0.0490; neighbours 1 P at 1.50 Å, 2 Li at 1.93–2.00 Å
O ×2 at 0.2780 0.2477 0.1175; neighbours 1 P at 1.55 Å, 1 Mn at 1.94 Å, 1 Li at 2.05 Å
O ×2 at 0.7535 0.7550 0.4151; neighbours 1 P at 1.50 Å, 3 Li at 2.02–2.27 Å
O ×2 at 0.8019 0.2495 0.4429; neighbours 1 P at 1.57 Å, 1 Mn at 1.94 Å, 2 Li at 2.09 Å
O ×2 at 0.7368 0.0185 0.1633; neighbours 1 P at 1.54 Å, 2 Li at 2.02–2.04 Å, 1 Mn at 2.24 Å
O ×2 at 0.7485 0.4378 0.1768; neighbours 1 P at 1.58 Å, 1 Mn at 1.98 Å, 2 Li at 2.16–2.19 Å
O ×2 at 0.2180 0.5499 0.3423; neighbours 1 P at 1.53 Å, 2 Li at 2.02–2.10 Å, 1 Mn at 2.13 Å
O ×2 at 0.2132 0.9717 0.3435; neighbours 1 P at 1.56 Å, 1 Mn at 1.90 Å, 2 Li at 2.11–2.17 Å
Volume 135.0 Å³ per formula unit, formation energy -818 kcal/mol

### MgCo6Ge6
Space group P6/mmm (No. 191), 13 atoms in the conventional cell
Cell: a = 5.039 Å, c = 7.687 Å
Mg ×1 at 0.0000 0.0000 0.0000; neighbours 8 Ge at 2.60–2.91 Å, 12 Co at 3.17 Å
Co ×6 at 0.5000 0.0000 0.7498; neighbours 6 Ge at 2.41–2.61 Å, 4 Co at 2.52 Å, 2 Mg at 3.17 Å
Ge ×2 at 0.6667 0.3333 0.5000; neighbours 6 Co at 2.41 Å
Ge ×2 at 0.6667 0.3333 0.0000; neighbours 6 Co at 2.41 Å, 3 Mg at 2.91 Å
Ge ×2 at 0.0000 0.0000 0.3384; neighbours 1 Ge at 2.49 Å, 1 Mg at 2.60 Å, 6 Co at 2.61 Å
Volume 169.0 Å³ per formula unit, formation energy -71 kcal/mol
Same arrangement of atoms: TmMn6Ge6, TbCr6Ge6, NdMn6Ge6, TbMn6Ge6